Crystal structure (computed, ±0.03 eV/atom)

Ba2MgAl2Fe8O14
Space group P1 (No. 1), 27 atoms in the conventional cell
Cell: a = 5.987 Å, b = 6.092 Å, c = 10.078 Å, α = 92.03 °, β = 93.59 °, γ = 118.71 °
Ba ×1; neighbours 11 O at 2.53–3.60 Å
Ba ×1; neighbours 10 O at 2.74–3.28 Å
Mg ×1; neighbours 5 O at 1.97–2.28 Å
Al ×1; neighbours 6 O at 1.93–2.00 Å
Al ×1; neighbours 6 O at 1.92–2.00 Å
Fe ×1; neighbours 4 O at 1.90–2.19 Å, 1 Fe at 2.63 Å
Fe ×1; neighbours 5 O at 1.99–2.37 Å
Fe ×1; neighbours 4 O at 1.87–2.04 Å
Fe ×1; neighbours 4 O at 1.85–2.18 Å
Fe ×1; neighbours 4 O at 2.01–2.08 Å, 1 Fe at 2.63 Å
Fe ×1; neighbours 4 O at 1.95–2.05 Å
Fe ×1; neighbours 4 O at 1.92–2.10 Å
Fe ×1; neighbours 4 O at 1.95–1.99 Å
O ×1; neighbours 2 Fe at 1.90–1.99 Å, 1 Al at 2.00 Å, 2 Ba at 2.83–3.28 Å
O ×1; neighbours 1 Al at 1.94 Å, 2 Fe at 2.02 Å, 1 Mg at 2.28 Å, 2 Ba at 2.80–3.57 Å
O ×1; neighbours 3 Fe at 1.92–2.37 Å, 1 Al at 1.94 Å, 2 Ba at 2.74–3.60 Å
O ×1; neighbours 2 Fe at 1.85–1.99 Å, 1 Al at 1.97 Å, 2 Ba at 2.74–3.26 Å
O ×1; neighbours 1 Al at 1.94 Å, 2 Fe at 1.95–2.01 Å, 2 Ba at 3.01–3.23 Å
O ×1; neighbours 1 Al at 1.92 Å, 1 Fe at 1.96 Å, 1 Mg at 1.97 Å, 1 Ba at 2.53 Å
O ×1; neighbours 4 Fe at 1.87–2.01 Å
O ×1; neighbours 1 Mg at 1.97 Å, 4 Fe at 2.00–2.19 Å
O ×1; neighbours 1 Al at 1.95 Å, 2 Fe at 1.96–2.08 Å, 1 Mg at 2.07 Å, 1 Ba at 3.02 Å
O ×1; neighbours 2 Fe at 1.91–1.95 Å, 1 Al at 1.93 Å, 2 Ba at 2.72–2.86 Å
O ×1; neighbours 1 Al at 2.00 Å, 2 Fe at 2.05–2.08 Å, 2 Ba at 2.74 Å
O ×1; neighbours 1 Al at 1.98 Å, 3 Fe at 2.04–2.18 Å, 2 Ba at 2.96–3.57 Å
O ×1; neighbours 1 Al at 1.93 Å, 2 Fe at 1.99 Å, 2 Ba at 2.74–2.78 Å
O ×1; neighbours 2 Fe at 1.95–2.10 Å, 1 Al at 2.00 Å, 1 Mg at 2.00 Å, 1 Ba at 3.20 Å
Volume 320.8 Å³ per formula unit, formation energy -2.003 eV/atom

* * *

Ba2AlT2F11 (P3_2), T = Ti, V, Mn and Co

| compound | a (Å) | c (Å) | volume per formula unit (Å³) | T–F distance (Å) | formation energy (eV/atom) |
| --- | --- | --- | --- | --- | --- |
| Ba2AlTi2F11 | 7.383 | 14.193 | 223.4 | 2.04 | -3.708 |
| Ba2AlV2F11 | 7.316 | 14.188 | 219.2 | 2.02 | -3.646 |
| Ba2AlMn2F11 | 7.329 | 14.416 | 223.5 | 2.01 | -3.674 |
| Ba2AlCo2F11 | 7.280 | 14.052 | 215.0 | 1.94 | -3.433 |